## Relaxed crystal structures (calculated, ±5 kJ/mol per atom)

Rb2Mn3Te4
Space group Ibam (No. 72), 36 atoms in the conventional cell
Cell: a = 6.425 Å, b = 12.558 Å, c = 15.037 Å
Rb ×8 at 0.7640 0.6233 0.0000
Mn ×4 at 0.0000 0.0000 0.7500
Mn ×8 at 0.5000 0.7631 0.2500
Te ×16 at 0.2314 0.1294 0.8592
Volume 303.3 Å³ per formula unit, formation energy -787 kJ/mol

Mn3Re
Space group Fm-3m (No. 225), 16 atoms in the conventional cell
Cell: a = 5.845 Å
Mn ×8 at 0.2500 0.2500 0.7500
Mn ×4 at 0.0000 0.0000 0.0000
Re ×4 at 0.0000 0.0000 0.5000
Volume 49.9 Å³ per formula unit, formation energy 29 kJ/mol